## Crystal structures of Li2SnH10O8 (computed, from a machine-learned potential, ±3 kcal/mol)

A) P2_1/c, 165.4 Å³ per formula unit, relative energy 0.0 kcal/mol; a = 6.061 Å, b = 10.361 Å, c = 5.972 Å, β = 118.1 °
   Li: 4 O at 1.93–2.01 Å
   Sn: 6 O at 2.05 Å
   H: 1 O at 0.97–0.99 Å
   O: 1 to 2 H at 0.97–0.99 Å, 1 Li at 1.93–2.01 Å, 0 to 1 Sn at 2.05 Å
B) P2_1/c, 170.7 Å³ per formula unit, relative energy 1.5 kcal/mol; a = 4.931 Å, b = 6.927 Å, c = 10.495 Å, β = 107.8 °
   Li: 4 O at 1.92–1.96 Å
   Sn: 6 O at 2.04–2.08 Å
   H: 1 O at 0.96–0.99 Å
   O: 1 to 2 H at 0.96–0.99 Å, 1 Li at 1.92–1.96 Å, 0 to 1 Sn at 2.04–2.08 Å

* * *

## Crystal structures of LiSnHPO5 (±6 kJ/mol)

1) P-1, 105.8 Å³ per formula unit, relative energy 0.0 kJ/mol
   Li: 5 O at 1.94–2.30 Å
   Sn: 6 O at 2.02–2.52 Å
   P: 4 O at 1.51–1.57 Å
   H: 1 O at 0.99 Å
   O: 0 to 1 H at 0.99 Å, 0 to 2 Li at 1.94–2.30 Å, 1 to 2 Sn at 2.02–2.52 Å, 0 to 1 P at 1.51–1.57 Å
2) P1, 136.2 Å³ per formula unit, relative energy 716.1 kJ/mol
   Li: 4 O at 1.87–2.30 Å
   Sn: 4 to 6 O at 1.96–2.90 Å
   P: 1 H at 1.39–1.41 Å, 2 to 3 O at 1.49–1.63 Å
   H: 1 P at 1.39–1.41 Å
   O: 0 to 1 O at 1.32 Å, 0 to 2 Li at 1.87–2.30 Å, 0 to 2 Sn at 1.96–2.90 Å, 0 to 2 P at 1.49–1.63 Å

* * *

## Crystal structures of K2Sn2O3 (±5 kJ/mol)

A) I2_13, 141.8 Å³ per formula unit, relative energy 0.0 kJ/mol; a = 8.278 Å
   K (0.991, 0.491, 0.009): 6 O at 2.82–2.94 Å
   Sn (0.754, 0.746, 0.254): 3 O at 2.05 Å
   O (0.000, 0.750, 0.230): 2 Sn at 2.05 Å, 4 K at 2.82–2.94 Å
B) R-3m, 144.7 Å³ per formula unit, relative energy 6.1 kJ/mol; a = 5.973 Å, c = 14.048 Å
   K (0.333, 0.667, 0.167): 6 O at 2.99 Å
   K (0.333, 0.667, 0.667): 6 O at 2.91 Å
   Sn (0.333, 0.667, 0.909): 3 O at 2.03 Å
   O (0.833, 0.167, 0.167): 2 Sn at 2.03 Å, 4 K at 2.91–2.99 Å

* * *

## Crystal structures of KMnSn3O8 (±7 meV/atom)

1) P1, 168.3 Å³ per formula unit, relative energy 0 meV/atom; a = 3.172 Å, b = 7.360 Å, c = 7.479 Å, α = 87.6 °, β = 79.7 °, γ = 78.5 °
   K: 10 O at 2.84–3.42 Å
   Mn: 6 O at 1.90–2.33 Å
   Sn: 6 O at 1.96–2.12 Å
   O: 0 to 2 Mn at 1.90–2.33 Å, 1 to 3 Sn at 1.96–2.12 Å, 0 to 2 K at 2.84–3.42 Å

2) P1, 168.0 Å³ per formula unit, relative energy 0 meV/atom; a = 3.170 Å, b = 7.409 Å, c = 7.419 Å, α = 89.2 °, β = 79.6 °, γ = 78.6 °
   K: 11 O at 2.84–3.54 Å
   Mn: 6 O at 1.90–2.32 Å
   Sn: 6 O at 1.96–2.12 Å
   O: 0 to 2 Mn at 1.90–2.32 Å, 1 to 3 Sn at 1.96–2.12 Å, 0 to 2 K at 2.84–3.54 Å

3) Pc, 167.8 Å³ per formula unit, relative energy 3 meV/atom; a = 10.167 Å, b = 3.167 Å, c = 14.560 Å, β = 134.3 °
   K: 10 O at 2.84–3.42 Å
   Mn: 6 O at 1.91–2.30 Å
   Sn: 6 O at 1.96–2.12 Å
   O: 0 to 2 Mn at 1.91–2.30 Å, 1 to 3 Sn at 1.96–2.12 Å, 0 to 2 K at 2.84–3.42 Å

* * *

## Relaxed crystal structure (±0.03 eV/atom)

### KSn2F5
Space group P1 (No. 1), 144 atoms in the conventional cell
Cell: a = 7.124 Å, b = 7.149 Å, c = 58.328 Å, α = 90.61 °, β = 90.83 °, γ = 119.61 °
K: neighbours 6 to 10 F at 2.51–3.39 Å
Sn: neighbours 3 to 5 F at 1.93–2.82 Å
F: neighbours 1 to 3 Sn at 1.93–2.82 Å, 0 to 3 K at 2.51–3.39 Å
Volume 143.4 Å³ per formula unit, formation energy -2.532 eV/atom

* * *

## Crystal structures of K2SnN6 (±1.4 kcal/mol)

a) Cm, 176.7 Å³ per formula unit, energy above the lowest 68.6 kcal/mol; a = 11.039 Å, b = 5.278 Å, c = 7.602 Å, β = 127.1 °
   K: 9 N at 2.62–3.57 Å
   Sn: 5 N at 1.91–2.75 Å
   N: 0 to 2 N at 1.10–1.31 Å, 2 to 4 K at 2.62–3.57 Å, 0 to 2 Sn at 1.91–2.75 Å
b) P1, 233.9 Å³ per formula unit, energy above the lowest 0.0 kcal/mol; a = 6.021 Å, b = 6.128 Å, c = 7.822 Å, α = 74.4 °, β = 68.5 °, γ = 61.2 °
   K: 3 to 4 N at 2.82–3.10 Å
   Sn: 1 N at 2.11 Å
   N: 1 N at 1.10–1.16 Å, 1 to 2 K at 2.82–3.10 Å, 0 to 1 Sn at 2.11 Å

* * *

## Crystal structures of K2SnSi3O9 (±10 kJ/mol)

a) P6_3/m, 201.8 Å³ per formula unit, relative energy 3.2 kJ/mol; a = 6.826 Å, c = 10.004 Å
   K: 12 O at 2.75–3.41 Å
   Si: 4 O at 1.60–1.65 Å
   Sn: 6 O at 2.03 Å
   O: 1 to 2 Si at 1.60–1.65 Å, 0 to 1 Sn at 2.03 Å, 2 to 4 K at 2.75–3.41 Å

b) R3, 216.8 Å³ per formula unit, relative energy 0.0 kJ/mol; a = 10.112 Å, c = 14.688 Å
   K: 8 to 9 O at 2.70–3.39 Å
   Si: 4 O at 1.60–1.64 Å
   Sn: 6 O at 2.03 Å
   O: 1 to 2 Si at 1.60–1.64 Å, 0 to 1 Sn at 2.03 Å, 1 to 2 K at 2.70–3.39 Å

* * *

## Isostructural Mg6LSn, L = Cr, Mo and W, Amm2 (No. 38) (±5 kJ/mol per atom)

| compound | a (Å) | b (Å) | c (Å) | volume per formula unit (Å³) | L–Sn distance (Å) | formation energy from the elements (kJ/mol) |
| --- | --- | --- | --- | --- | --- | --- |
| Mg6CrSn | 4.983 | 6.297 | 10.797 | 169.4 | 3.04 | 42 |
| Mg6MoSn | 4.951 | 6.170 | 10.573 | 161.5 | 2.98 | 97 |
| Mg6WSn | 4.974 | 6.126 | 10.542 | 160.6 | 2.98 | 170 |

* * *

## Crystal structures of Mg3Sn (±3 kJ/mol)

A) Fm-3m, 91.1 Å³ per formula unit, energy above the lowest 43.0 kJ/mol
   Mg: 8 Mg at 3.09 Å
   Mg: 4 Mg at 3.09 Å, 4 Sn at 3.09 Å
   Sn: 8 Mg at 3.09 Å

B) Imm2, 91.1 Å³ per formula unit, energy above the lowest 35.4 kJ/mol
   Mg: 4 Sn at 3.12–3.18 Å, 8 Mg at 3.14–3.28 Å
   Mg: 9 Mg at 3.14–3.28 Å, 3 Sn at 3.16 Å
   Sn: 10 Mg at 3.12–3.18 Å, 2 Sn at 3.28 Å

C) Pm-3m, 87.7 Å³ per formula unit, energy above the lowest 0.0 kJ/mol
   Mg: 4 Sn at 3.14 Å, 8 Mg at 3.14 Å
   Sn: 12 Mg at 3.14 Å

* * *

## Crystal structures of MgSnO3

a) R-3, 55.5 Å³ per formula unit, relative energy 0.0 kJ/mol
   Mg: 6 O at 2.05–2.19 Å
   Sn: 6 O at 2.02–2.11 Å
   O: 2 Sn at 2.02–2.11 Å, 2 Mg at 2.05–2.19 Å
b) Pnma, 53.8 Å³ per formula unit, relative energy 31.1 kJ/mol
   Mg: 4 O at 2.03–2.12 Å
   Sn: 6 O at 2.02–2.09 Å
   O: 2 Mg at 2.04–2.12 Å, 2 Sn at 2.09 Å
   O: 2 Sn at 2.02 Å, 1 Mg at 2.03 Å
c) Amm2, 65.9 Å³ per formula unit, relative energy 76.5 kJ/mol
   Mg: 6 O at 2.05–2.21 Å
   Sn: 5 O at 1.92–2.03 Å
   O: 2 Sn at 2.03 Å, 2 Mg at 2.21 Å
   O: 1 Sn at 1.92 Å, 2 Mg at 2.05 Å
   O: 2 Sn at 2.02 Å, 2 Mg at 2.12 Å